Ag2O with oxides of group 5 (computed, ±5 kcal/mol)

| element | reaction | reaction energy per formula unit formed (kcal/mol) |
| --- | --- | --- |
| V | 3 V2O5 + Ag2O -> 2 AgV3O8 | −13 |
| Nb | 3 Nb2O5 + Ag2O -> 2 AgNb3O8 | −6 |
| Ta | 3 Ta2O5 + Ag2O -> 2 AgTa3O8 | −10 |

* * *

NiO with oxides of the alkali metals (±1.9 kcal/mol)

Li: reaction Li2O + NiO → Li2NiO2; reaction energy per formula unit formed -4 kcal/mol; change in volume 10.1 %. Na: reaction Na2O + NiO → Na2NiO2; reaction energy per formula unit formed -12 kcal/mol; change in volume -2.3 %. K: reaction K2O + NiO → K2NiO2; reaction energy per formula unit formed -16 kcal/mol; change in volume 19.3 %. Rb: reaction Rb2O + NiO → Rb2NiO2; reaction energy per formula unit formed -20 kcal/mol; change in volume 19.6 %. Cs: reaction Cs2O + NiO → Cs2NiO2; reaction energy per formula unit formed -18 kcal/mol; change in volume 14.0 %.

* * *

P2O5 with oxides of the alkali metals (±3 kcal/mol)

| element | reaction | reaction energy per formula unit formed (kcal/mol) |
| --- | --- | --- |
| Li | 3 Li2O + P2O5 -> 2 Li3PO4 | -103 |
| Na | 3 Na2O + P2O5 -> 2 Na3PO4 | -128 |
| K | 3 K2O + P2O5 -> 2 K3PO4 | -153 |
| Rb | 3 Rb2O + P2O5 -> 2 Rb3PO4 | -157 |
| Cs | 3 Cs2O + P2O5 -> 2 Cs3PO4 | -151 |

* * *

SO3 with oxides of the alkali metals (±4 kcal/mol)

element,reaction,energy per formula unit of product (kcal/mol),change in volume (%)
Li,Li2O + SO3 → Li2SO4,-93,7.1
Na,Na2O + SO3 → Na2SO4,-125,-7.0
K,K2O + SO3 → K2SO4,-151,-8.8
Rb,Rb2O + SO3 → Rb2SO4,-157,-6.8
Cs,Cs2O + SO3 → Cs2SO4,-155,-6.6